# Li2V3O4F4 polymorphs (computed, from a machine-learned potential, ±2 kcal/mol)

a) Pm, 138.6 Å³ per formula unit, energy above the lowest 0.0 kcal/mol
   Li: 0 to 4 O at 1.82–2.01 Å, 0 to 6 F at 1.98–2.29 Å
   V: 0 to 3 F at 1.88–1.99 Å, 3 to 6 O at 1.78–2.02 Å
   O: 0 to 2 Li at 1.82–2.01 Å, 3 V at 1.78–2.02 Å
   F: 1 to 2 V at 1.88–1.99 Å, 1 to 2 Li at 1.98–2.29 Å
b) P1, 138.8 Å³ per formula unit, energy above the lowest 2.7 kcal/mol
   Li: 0 to 4 O at 1.81–2.09 Å, 0 to 6 F at 1.97–2.22 Å
   V: 0 to 3 F at 1.87–2.03 Å, 3 to 6 O at 1.80–2.08 Å
   O: 0 to 2 Li at 1.81–2.09 Å, 3 V at 1.80–2.08 Å
   F: 1 to 2 V at 1.87–2.03 Å, 1 to 2 Li at 1.97–2.22 Å

# LiV2F9 polymorphs (±1.9 kcal/mol)

A) P-1, 152.2 Å³ per formula unit, energy above the lowest 0.0 kcal/mol; a = 5.614 Å, b = 7.174 Å, c = 8.827 Å, α = 68.0 °, β = 79.8 °, γ = 67.5 °
   Li: 5 F at 1.87–2.12 Å
   V: 6 F at 1.71–1.96 Å
   F: 1 to 2 V at 1.71–1.96 Å, 0 to 2 Li at 1.87–2.12 Å
B) Pnma, 172.7 Å³ per formula unit, energy above the lowest 5.8 kcal/mol; a = 7.353 Å, b = 9.948 Å, c = 9.447 Å
   Li: 4 F at 1.88–1.95 Å
   V: 6 F at 1.71–1.96 Å
   F: 1 to 2 V at 1.71–1.96 Å, 0 to 1 Li at 1.88–1.95 Å
C) Cc, 145.5 Å³ per formula unit, energy above the lowest 14.4 kcal/mol; a = 8.382 Å, b = 4.965 Å, c = 13.986 Å, β = 90.4 °
   Li: 6 F at 1.93–2.22 Å
   V: 6 F at 1.71–1.96 Å, 1 V at 2.78 Å
   F: 1 to 2 V at 1.71–1.96 Å, 0 to 1 Li at 1.93–2.22 Å

# Mixtures of solids and their lowest-energy products at 0 K

VF5 + AsF5: no products of lower energy found

OsS2 + 4 K → Os + 2 K2S
Formation energies (eV): OsS2 -1.44; K 0.00; Os 0.00; K2S -3.76.
ΔE = 1×(0.00) + 2×(-3.76) − 1×(-1.44) − 4×(0.00) = -6.08 ± 0.2 eV

# Relaxed crystal structures (±3 kJ/mol per atom)

### Li2VF5
Space group C2/c (No. 15), 32 atoms in the conventional cell
Cell: a = 9.950 Å, b = 4.993 Å, c = 7.102 Å, β = 111.01 °
Li ×8 at 0.1385 0.5113 0.7358
V ×4 at 0.0000 0.0000 0.5000
F ×4 at 0.5000 0.3148 0.2500
F ×8 at 0.0843 0.6771 0.9525
F ×8 at 0.3170 0.6506 0.3532
Volume 82.3 Å³ per formula unit, formation energy -2471 kJ/mol

### LiV2F7
Space group P-1 (No. 2), 20 atoms in the conventional cell
Cell: a = 5.288 Å, b = 6.674 Å, c = 8.292 Å, α = 71.43 °, β = 73.71 °, γ = 83.45 °
Li ×2 at 0.8803 0.9847 0.7371
V ×2 at 0.2775 0.2904 0.8212
V ×2 at 0.8012 0.5261 0.6743
F ×2 at 0.6940 0.8145 0.9543
F ×2 at 0.9065 0.4028 0.8837
F ×2 at 0.4254 0.5655 0.7661
F ×2 at 0.8893 0.8027 0.6074
F ×2 at 0.6658 0.2419 0.7145
F ×2 at 0.1719 0.0615 0.7827
F ×2 at 0.1917 0.4484 0.5736
Volume 133.1 Å³ per formula unit, formation energy -2970 kJ/mol

### Li3VF6
Space group Fm-3m (No. 225), 40 atoms in the conventional cell
Cell: a = 7.632 Å
Li ×8 at 0.2500 0.7500 0.7500
Li ×4 at 0.0000 0.0000 0.0000
V ×4 at 0.5000 0.0000 0.0000
F ×24 at 0.2495 0.5000 0.0000
Volume 111.1 Å³ per formula unit, formation energy -2871 kJ/mol

# Relaxed crystal structures (±0.03 eV per atom)

### V4O7F5
Space group P1 (No. 1), 16 atoms in the conventional cell
Cell: a = 4.849 Å, b = 4.910 Å, c = 9.047 Å, α = 84.89 °, β = 78.50 °, γ = 60.42 °
V ×1; neighbours 4 O at 1.65–2.06 Å, 2 F at 1.89–2.07 Å, 1 V at 2.78 Å
V ×1; neighbours 4 O at 1.65–2.09 Å, 2 F at 1.84–2.10 Å, 1 V at 2.78 Å
V ×1; neighbours 3 O at 1.63–1.93 Å, 3 F at 1.96–2.15 Å
V ×1; neighbours 3 O at 1.65–2.09 Å, 3 F at 1.88–2.02 Å
O ×1; neighbours 2 V at 1.65–2.01 Å
O ×1; neighbours 2 V at 1.65–2.06 Å
O ×1; neighbours 2 V at 1.68–1.90 Å
O ×1; neighbours 2 V at 1.66–1.93 Å
O ×1; neighbours 2 V at 1.63–2.09 Å
O ×1; neighbours 2 V at 1.64–2.09 Å
O ×1; neighbours 2 V at 1.65–1.98 Å
F ×1; neighbours 2 V at 1.84–2.15 Å
F ×1; neighbours 2 V at 1.92–2.07 Å
F ×1; neighbours 2 V at 1.89–2.10 Å
F ×1; neighbours 2 V at 2.01 Å
F ×1; neighbours 2 V at 1.88–1.96 Å
Volume 183.6 Å³ per formula unit, formation energy -39.92 eV per formula unit

### TlHoSe2
Space group R-3m (No. 166), 12 atoms in the conventional cell
Cell: a = 4.138 Å, c = 22.872 Å
Ho ×3; neighbours 6 Se at 2.85 Å
Tl ×3; neighbours 6 Se at 3.29 Å
Se ×6; neighbours 3 Ho at 2.85 Å, 3 Tl at 3.29 Å
Volume 113.0 Å³ per formula unit, formation energy -6.19 eV per formula unit

### NaIO3
Space group Pm (No. 6), 5 atoms in the conventional cell
Cell: a = 4.786 Å, b = 4.154 Å, c = 5.890 Å, β = 109.24 °
Na ×1; neighbours 4 O at 2.25–2.80 Å
I ×1; neighbours 1 O at 1.96 Å
O ×1; neighbours 1 I at 1.96 Å, 2 Na at 2.25 Å
O ×1; neighbours 1 O at 1.21 Å, 1 Na at 2.74 Å
O ×1; neighbours 1 O at 1.21 Å, 1 Na at 2.80 Å
Volume 110.6 Å³ per formula unit, formation energy -2.59 eV per formula unit

### Er
Space group Im-3m (No. 229), 2 atoms in the conventional cell
Cell: a = 3.928 Å
Er ×2; neighbours 14 Er at 3.40–3.93 Å
Volume 30.3 Å³ per formula unit, formation energy 0.08 eV per formula unit

# Relaxed crystal structures (±0.7 kcal/mol per atom)

LiV2O3F
Space group P1 (No. 1), 14 atoms in the conventional cell
Cell: a = 5.863 Å, b = 5.872 Å, c = 5.891 Å, α = 90.83 °, β = 119.19 °, γ = 119.69 °
Li ×1 at 0.9876 0.4968 0.9876; neighbours 4 O at 2.00–2.16 Å, 2 F at 2.07–2.10 Å
Li ×1 at 0.2693 0.1342 0.3934; neighbours 2 O at 1.91–1.93 Å, 2 F at 1.96 Å
V ×1 at 0.7383 0.8706 0.6108; neighbours 4 O at 1.88–1.92 Å
V ×1 at 0.4896 0.0016 0.9936; neighbours 5 O at 1.92–2.06 Å, 1 F at 2.09 Å, 1 V at 2.83 Å
V ×1 at 0.9876 0.4994 0.5115; neighbours 4 O at 1.92–2.02 Å, 2 F at 2.06 Å
V ×1 at 0.4771 0.4768 0.9864; neighbours 5 O at 1.90–2.10 Å, 1 F at 2.10 Å, 1 V at 2.83 Å
O ×1 at 0.0137 0.2647 0.7528; neighbours 3 V at 1.89–2.00 Å, 1 Li at 2.04 Å
O ×1 at 0.5128 0.2525 0.7881; neighbours 2 V at 1.90 Å, 2 Li at 1.91–2.00 Å
O ×1 at 0.5271 0.2590 0.2484; neighbours 1 Li at 1.93 Å, 3 V at 1.94–2.02 Å
O ×1 at 0.0082 0.7458 0.7503; neighbours 3 V at 1.90–2.02 Å, 1 Li at 2.04 Å
O ×1 at 0.4702 0.7340 0.7434; neighbours 4 V at 1.92–2.10 Å
O ×1 at 0.5026 0.7509 0.2222; neighbours 3 V at 1.88–2.01 Å, 1 Li at 2.16 Å
F ×1 at 0.9894 0.2621 0.2528; neighbours 2 Li at 1.96–2.10 Å, 2 V at 2.06–2.09 Å
F ×1 at 0.9780 0.7273 0.2468; neighbours 2 Li at 1.96–2.07 Å, 2 V at 2.07–2.10 Å
Volume 72.4 Å³ per formula unit, formation energy -425 kcal/mol

LiVOF2
Space group Pc (No. 7), 40 atoms in the conventional cell
Cell: a = 8.600 Å, b = 5.154 Å, c = 12.298 Å, β = 131.24 °
Li ×2 at 0.1722 0.0754 0.0041; neighbours 4 F at 1.80–1.90 Å
Li ×2 at 0.0506 0.1060 0.2192; neighbours 3 F at 1.88–2.14 Å, 2 O at 1.94–2.14 Å
Li ×2 at 0.3636 0.5721 0.0075; neighbours 3 F at 1.81–1.91 Å, 1 O at 1.89 Å
Li ×2 at 0.8519 0.5945 0.2018; neighbours 4 F at 1.90–2.11 Å, 2 O at 2.00–2.23 Å
V ×2 at 0.6801 0.0801 0.1892; neighbours 3 O at 1.89–2.05 Å, 3 F at 1.96–2.08 Å, 1 V at 2.85 Å
V ×2 at 0.5656 0.0558 0.4200; neighbours 4 O at 1.87–2.04 Å, 2 F at 2.15–2.43 Å, 2 V at 2.76–2.85 Å
V ×2 at 0.2063 0.6171 0.1945; neighbours 1 O at 1.80 Å, 5 F at 1.91–2.09 Å
V ×2 at 0.7613 0.6160 0.4333; neighbours 2 O at 1.89–1.92 Å, 4 F at 2.00–2.07 Å, 1 V at 2.76 Å
O ×2 at 0.5849 0.2103 0.5662; neighbours 2 V at 1.87–1.89 Å, 2 Li at 1.89–2.00 Å
O ×2 at 0.7378 0.2375 0.0654; neighbours 3 V at 1.92–2.05 Å, 2 Li at 2.14–2.23 Å
O ×2 at 0.6656 0.0715 0.8267; neighbours 3 V at 1.89–1.95 Å
O ×2 at 0.2987 0.0818 0.7939; neighbours 2 V at 1.80–1.87 Å, 1 Li at 1.94 Å
F ×2 at 0.4060 0.2423 0.0734; neighbours 2 Li at 1.80 Å, 1 V at 1.96 Å
F ×2 at 0.9667 0.0759 0.8057; neighbours 3 Li at 1.84–1.96 Å, 1 V at 2.03 Å
F ×2 at 0.2215 0.7280 0.0536; neighbours 2 Li at 1.84 Å, 1 V at 1.91 Å
F ×2 at 0.0630 0.7158 0.5679; neighbours 2 Li at 1.90–2.14 Å, 2 V at 2.02–2.09 Å
F ×2 at 0.8940 0.7158 0.0591; neighbours 3 V at 2.07–2.43 Å, 1 Li at 2.11 Å
F ×2 at 0.4830 0.5692 0.8193; neighbours 3 V at 2.03–2.15 Å
F ×2 at 0.1448 0.5602 0.8028; neighbours 3 Li at 1.89–2.10 Å, 1 V at 1.95 Å
F ×2 at 0.7937 0.5774 0.8079; neighbours 1 Li at 1.90 Å, 2 V at 2.00–2.08 Å
Volume 51.2 Å³ per formula unit, formation energy -335 kcal/mol

Li3V4O7F5
Space group P1 (No. 1), 19 atoms in the conventional cell
Cell: a = 5.038 Å, b = 5.129 Å, c = 8.280 Å, α = 87.47 °, β = 77.41 °, γ = 78.06 °
Li ×1 at 0.8914 0.5636 0.7939; neighbours 2 F at 1.85–1.89 Å, 2 O at 1.93 Å
Li ×1 at 0.9752 0.9032 0.4026; neighbours 2 F at 1.84–1.89 Å, 2 O at 1.91–2.01 Å
Li ×1 at 0.8340 0.5562 0.1682; neighbours 2 F at 1.83–1.92 Å, 4 O at 1.91–2.41 Å
V ×1 at 0.5351 0.4710 0.5241; neighbours 3 O at 1.68–2.14 Å, 3 F at 1.93–2.07 Å
V ×1 at 0.0022 0.0372 0.0254; neighbours 4 O at 1.70–1.85 Å, 2 F at 2.07–2.27 Å, 1 V at 2.75 Å
V ×1 at 0.3727 0.9993 0.6801; neighbours 3 O at 1.87–1.99 Å, 3 F at 2.00–2.05 Å
V ×1 at 0.4445 0.2597 0.1115; neighbours 5 O at 1.66–2.16 Å, 1 F at 2.03 Å, 1 V at 2.75 Å
O ×1 at 0.0970 0.1145 0.1997; neighbours 2 V at 1.70–2.02 Å, 2 Li at 2.01–2.41 Å
O ×1 at 0.5728 0.6229 0.6912; neighbours 2 V at 1.68–1.99 Å, 1 Li at 1.94 Å
O ×1 at 0.7880 0.3422 0.9820; neighbours 2 V at 1.78–1.94 Å, 2 Li at 1.93–2.01 Å
O ×1 at 0.6973 0.9136 0.1063; neighbours 2 V at 1.77–1.95 Å, 1 Li at 1.91 Å
O ×1 at 0.3375 0.0998 0.9029; neighbours 3 V at 1.85–2.16 Å
O ×1 at 0.6743 0.1214 0.5489; neighbours 2 V at 1.81–1.87 Å, 1 Li at 1.91 Å
O ×1 at 0.4644 0.3818 0.2894; neighbours 2 V at 1.66–2.14 Å, 1 Li at 2.25 Å
F ×1 at 0.1768 0.3688 0.6309; neighbours 1 Li at 1.89 Å, 2 V at 1.99–2.02 Å
F ×1 at 0.2931 0.8364 0.4858; neighbours 1 Li at 1.84 Å, 2 V at 2.00–2.07 Å
F ×1 at 0.1964 0.6021 0.0553; neighbours 1 Li at 1.92 Å, 2 V at 2.03–2.27 Å
F ×1 at 0.0174 0.8775 0.7978; neighbours 1 Li at 1.85 Å, 2 V at 2.05–2.07 Å
F ×1 at 0.8492 0.5862 0.3847; neighbours 2 Li at 1.83–1.89 Å, 1 V at 1.93 Å
Volume 204.3 Å³ per formula unit, formation energy -1177 kcal/mol

LiV3O5F3
Space group Cc (No. 9), 48 atoms in the conventional cell
Cell: a = 8.900 Å, b = 10.958 Å, c = 4.983 Å, β = 91.52 °
Li ×4 at 0.0114 0.8296 0.2375; neighbours 3 F at 1.93–2.01 Å, 3 O at 2.13–2.19 Å
V ×4 at 0.2495 0.5528 0.2754; neighbours 4 O at 1.69–2.00 Å, 2 F at 2.02–2.08 Å, 2 V at 2.75 Å
V ×4 at 0.9872 0.3244 0.2229; neighbours 4 O at 1.66–2.00 Å, 2 F at 1.99–2.11 Å
V ×4 at 0.7529 0.5819 0.2143; neighbours 4 O at 1.67–2.05 Å, 2 F at 1.96–2.05 Å
O ×4 at 0.3615 0.4498 0.4331; neighbours 2 V at 1.69–2.00 Å, 1 Li at 2.13 Å
O ×4 at 0.1282 0.4395 0.0898; neighbours 3 V at 1.87–1.93 Å
O ×4 at 0.1290 0.1906 0.1260; neighbours 2 V at 1.67–2.00 Å, 1 Li at 2.19 Å
O ×4 at 0.8872 0.6865 0.4368; neighbours 2 V at 1.66–1.97 Å, 1 Li at 2.17 Å
O ×4 at 0.8629 0.4403 0.4053; neighbours 3 V at 1.86–2.05 Å
F ×4 at 0.1156 0.6836 0.0846; neighbours 1 Li at 2.01 Å, 2 V at 2.08–2.11 Å
F ×4 at 0.8775 0.1932 0.4142; neighbours 1 Li at 1.99 Å, 2 V at 1.99–2.02 Å
F ×4 at 0.6371 0.4459 0.0600; neighbours 1 Li at 1.93 Å, 2 V at 1.96–2.05 Å
Volume 121.4 Å³ per formula unit, formation energy -748 kcal/mol

# LiVF3 polymorphs (±3 kJ/mol)

A) Pnma, 52.9 Å³ per formula unit, relative energy 7.7 kJ/mol
   Li: 4 F at 1.89–2.09 Å
   V: 6 F at 2.05–2.11 Å
   F: 2 Li at 1.93–2.09 Å, 2 V at 2.11 Å
   F: 1 Li at 1.89 Å, 2 V at 2.05 Å

B) R3c, 53.7 Å³ per formula unit, relative energy 0.0 kJ/mol
   Li: 6 F at 1.88–2.30 Å
   V: 6 F at 2.07 Å
   F: 2 Li at 1.88–2.30 Å, 2 V at 2.07 Å

C) C2/c, 61.9 Å³ per formula unit, relative energy 34.7 kJ/mol
   Li: 4 F at 1.78–1.93 Å
   V: 6 F at 2.02–2.13 Å
   V: 6 F at 2.02–2.18 Å
   F: 1 Li at 1.93 Å, 3 V at 2.12–2.18 Å
   F: 1 Li at 1.86 Å, 2 V at 2.02–2.07 Å
   F: 2 Li at 1.78–1.85 Å, 1 V at 2.02 Å

D) C2/m, 57.5 Å³ per formula unit, relative energy 12.4 kJ/mol
   Li: 4 F at 1.83–1.93 Å
   V: 6 F at 2.02–2.13 Å
   F: 1 Li at 1.84 Å, 2 V at 2.05 Å
   F: 1 Li at 1.93 Å, 3 V at 2.13 Å
   F: 2 Li at 1.83 Å, 1 V at 2.02 Å

# Relaxed crystal structures (±1.2 kcal/mol per atom)

### VOF
Space group P2_1/c (No. 14), 12 atoms in the conventional cell
Cell: a = 5.066 Å, b = 4.578 Å, c = 5.576 Å, β = 91.85 °
V ×4 at 0.7223 0.5146 0.3439; neighbours 3 O at 1.85–1.96 Å, 3 F at 2.08–2.11 Å
O ×4 at 0.5818 0.7744 0.1188; neighbours 3 V at 1.85–1.96 Å
F ×4 at 0.9191 0.2311 0.1121; neighbours 3 V at 2.08–2.11 Å
Volume 32.3 Å³ per formula unit, formation energy -194 kcal/mol

### PbGeO3
Space group P2/c (No. 13), 60 atoms in the conventional cell
Cell: a = 11.451 Å, b = 7.205 Å, c = 13.237 Å, β = 119.25 °
Ge ×4 at 0.3562 0.5952 0.3861; neighbours 4 O at 1.71–1.77 Å
Ge ×4 at 0.7501 0.1717 0.4602; neighbours 4 O at 1.73–1.76 Å
Ge ×4 at 0.9556 0.1216 0.8459; neighbours 4 O at 1.72–1.77 Å
Pb ×4 at 0.0679 0.6161 0.6547; neighbours 4 O at 2.22–2.47 Å
Pb ×4 at 0.7000 0.3061 0.9032; neighbours 5 O at 2.28–3.03 Å
Pb ×4 at 0.3786 0.0487 0.3267; neighbours 5 O at 2.28–2.80 Å
O ×4 at 0.6016 0.7207 0.2047; neighbours 1 Ge at 1.75 Å, 3 Pb at 2.31–3.03 Å
O ×4 at 0.1515 0.0641 0.2146; neighbours 1 Ge at 1.72 Å, 2 Pb at 2.28–2.47 Å
O ×4 at 0.3159 0.2118 0.9463; neighbours 2 Ge at 1.76 Å, 1 Pb at 2.77 Å
O ×4 at 0.8920 0.3023 0.8911; neighbours 1 Ge at 1.74 Å, 2 Pb at 2.28–2.44 Å
O ×4 at 0.2187 0.6240 0.5905; neighbours 1 Ge at 1.73 Å, 2 Pb at 2.27–2.46 Å
O ×4 at 0.2423 0.4191 0.3309; neighbours 1 Ge at 1.71 Å, 1 Pb at 2.22 Å
O ×4 at 0.6349 0.0293 0.3509; neighbours 1 Ge at 1.74 Å, 3 Pb at 2.28–2.80 Å
O ×4 at 0.1064 0.0342 0.9611; neighbours 2 Ge at 1.76 Å
O ×2 at 0.0000 0.2317 0.7500; neighbours 2 Ge at 1.77 Å
O ×2 at 0.5000 0.5000 0.0000; neighbours 2 Ge at 1.74 Å
Volume 79.4 Å³ per formula unit, formation energy -193 kcal/mol

### Cu4Te5Cl4O12
Space group P4/n (No. 85), 50 atoms in the conventional cell, origin choice 2
Cell: a = 11.299 Å, c = 6.318 Å
Cu ×8 at 0.4056 0.7597 0.3479; neighbours 3 O at 1.92–2.00 Å, 1 Cl at 2.24 Å
Te ×8 at 0.4794 0.8254 0.8670; neighbours 3 O at 1.86–1.93 Å
Te ×2 at 0.2500 0.2500 0.3733; neighbours 4 O at 1.99 Å
Cl ×8 at 0.6117 0.5564 0.3328; neighbours 1 Cu at 2.24 Å
O ×8 at 0.2129 0.5765 0.9429; neighbours 1 Te at 1.86 Å, 1 Cu at 1.92 Å
O ×8 at 0.7857 0.5957 0.7640; neighbours 2 Te at 1.93–1.99 Å
O ×8 at 0.3711 0.7866 0.6458; neighbours 1 Te at 1.91 Å, 2 Cu at 1.95–2.00 Å
Volume 403.3 Å³ per formula unit, formation energy -593 kcal/mol

### VTc2Ga
Space group Fm-3m (No. 225), 16 atoms in the conventional cell
Cell: a = 6.052 Å
V ×4 at 0.0000 0.0000 0.0000; neighbours 8 Tc at 2.62 Å, 6 Ga at 3.03 Å
Ga ×4 at 0.5000 0.5000 0.5000; neighbours 8 Tc at 2.62 Å, 6 V at 3.03 Å
Tc ×8 at 0.7500 0.2500 0.2500; neighbours 4 V at 2.62 Å, 4 Ga at 2.62 Å, 6 Tc at 3.03 Å
Volume 55.4 Å³ per formula unit, formation energy -28 kcal/mol